# Crystal structures (computed, ±0.03 eV per atom)

MgCu6OF11
Space group P1 (No. 1), 19 atoms in the conventional cell
Cell: a = 5.030 Å, b = 5.405 Å, c = 8.453 Å, α = 84.08 °, β = 87.28 °, γ = 85.11 °
Mg ×1; neighbours 5 F at 1.94–2.04 Å, 1 O at 1.99 Å
Cu ×1; neighbours 5 F at 1.89–2.08 Å
Cu ×1; neighbours 1 O at 1.85 Å, 2 F at 2.01 Å
Cu ×1; neighbours 1 O at 1.89 Å, 4 F at 1.97–2.10 Å
Cu ×1; neighbours 1 O at 1.89 Å, 4 F at 1.95–2.20 Å
Cu ×1; neighbours 6 F at 1.84–2.29 Å
Cu ×1; neighbours 4 F at 1.86–1.92 Å
O ×1; neighbours 3 Cu at 1.85–1.89 Å, 1 Mg at 1.99 Å
F ×1; neighbours 2 Cu at 1.89–2.01 Å, 1 Mg at 1.98 Å
F ×1; neighbours 2 Cu at 2.00 Å, 1 Mg at 2.03 Å
F ×1; neighbours 1 Cu at 1.94 Å, 1 Mg at 1.94 Å
F ×1; neighbours 3 Cu at 1.97–2.07 Å
F ×1; neighbours 2 Cu at 1.95–2.10 Å, 1 Mg at 2.04 Å
F ×1; neighbours 3 Cu at 1.89–2.29 Å
F ×1; neighbours 3 Cu at 1.89–2.20 Å
F ×1; neighbours 2 Cu at 1.84–1.86 Å
F ×1; neighbours 3 Cu at 1.93–2.02 Å
F ×1; neighbours 3 Cu at 1.89–2.22 Å
F ×1; neighbours 1 Cu at 1.89 Å, 1 Mg at 1.96 Å
Volume 227.6 Å³ per formula unit, formation energy -36.12 eV per formula unit

MgCu6OF11
Space group P1 (No. 1), 19 atoms in the conventional cell
Cell: a = 5.175 Å, b = 5.459 Å, c = 8.070 Å, α = 86.62 °, β = 88.85 °, γ = 85.01 °
Mg ×1; neighbours 6 F at 1.93–2.11 Å
Cu ×1; neighbours 6 F at 1.91–2.30 Å
Cu ×1; neighbours 1 O at 1.91 Å, 2 F at 1.98–2.19 Å
Cu ×1; neighbours 1 O at 1.89 Å, 5 F at 1.94–2.34 Å
Cu ×1; neighbours 3 F at 1.88–2.00 Å, 1 O at 1.92 Å
Cu ×1; neighbours 1 O at 1.89 Å, 4 F at 1.94–2.16 Å
Cu ×1; neighbours 6 F at 1.88–2.28 Å
O ×1; neighbours 4 Cu at 1.89–1.92 Å
F ×1; neighbours 3 Cu at 1.91–2.19 Å
F ×1; neighbours 3 Cu at 1.88–2.24 Å
F ×1; neighbours 1 Cu at 1.95 Å, 1 Mg at 1.99 Å
F ×1; neighbours 3 Cu at 1.94–2.16 Å
F ×1; neighbours 4 Cu at 2.00–2.34 Å
F ×1; neighbours 3 Cu at 1.93–2.04 Å
F ×1; neighbours 1 Cu at 1.92 Å, 1 Mg at 1.99 Å
F ×1; neighbours 2 Cu at 1.94–1.98 Å, 1 Mg at 2.11 Å
F ×1; neighbours 1 Mg at 1.96 Å, 2 Cu at 1.98 Å
F ×1; neighbours 2 Cu at 1.88–2.30 Å, 1 Mg at 1.93 Å
F ×1; neighbours 2 Cu at 1.91–2.28 Å, 1 Mg at 1.96 Å
Volume 226.7 Å³ per formula unit, formation energy -36.40 eV per formula unit

MgCu6OF11
Space group P1 (No. 1), 19 atoms in the conventional cell
Cell: a = 5.016 Å, b = 5.517 Å, c = 7.939 Å, α = 93.57 °, β = 92.86 °, γ = 91.31 °
Mg ×1; neighbours 5 F at 1.90–2.16 Å, 1 O at 2.03 Å
Cu ×1; neighbours 6 F at 1.89–2.32 Å
Cu ×1; neighbours 1 O at 1.88 Å, 5 F at 1.93–2.29 Å
Cu ×1; neighbours 1 O at 1.92 Å, 4 F at 1.94–2.32 Å
Cu ×1; neighbours 1 O at 1.85 Å, 2 F at 1.89–2.28 Å
Cu ×1; neighbours 5 F at 1.88–2.31 Å
Cu ×1; neighbours 6 F at 1.90–2.29 Å
O ×1; neighbours 3 Cu at 1.85–1.92 Å, 1 Mg at 2.03 Å
F ×1; neighbours 3 Cu at 1.89–2.32 Å, 1 Mg at 1.98 Å
F ×1; neighbours 1 Mg at 1.90 Å, 2 Cu at 1.95–2.32 Å
F ×1; neighbours 1 Mg at 1.97 Å, 2 Cu at 1.99–2.08 Å
F ×1; neighbours 2 Cu at 1.94–2.31 Å, 1 Mg at 1.95 Å
F ×1; neighbours 3 Cu at 1.90–2.28 Å
F ×1; neighbours 2 Cu at 1.94–1.96 Å
F ×1; neighbours 3 Cu at 1.88–2.29 Å
F ×1; neighbours 3 Cu at 1.93–2.29 Å
F ×1; neighbours 2 Cu at 1.94–2.17 Å, 1 Mg at 2.16 Å
F ×1; neighbours 3 Cu at 1.96–2.20 Å
F ×1; neighbours 3 Cu at 1.89–2.10 Å
Volume 218.9 Å³ per formula unit, formation energy -36.43 eV per formula unit

MgCu6O2F10
Space group P1 (No. 1), 19 atoms in the conventional cell
Cell: a = 5.187 Å, b = 5.480 Å, c = 7.721 Å, α = 87.79 °, β = 84.22 °, γ = 86.05 °
Mg ×1; neighbours 5 F at 1.94–2.12 Å, 1 O at 1.98 Å
Cu ×1; neighbours 1 O at 1.84 Å, 4 F at 1.94–2.29 Å
Cu ×1; neighbours 1 O at 1.84 Å, 3 F at 1.88–2.16 Å
Cu ×1; neighbours 3 F at 1.87–2.04 Å, 1 O at 1.90 Å
Cu ×1; neighbours 5 F at 1.94–2.25 Å, 1 O at 1.96 Å
Cu ×1; neighbours 1 O at 1.90 Å, 4 F at 1.94–2.21 Å
Cu ×1; neighbours 1 O at 1.84 Å, 4 F at 1.94–2.11 Å
O ×1; neighbours 3 Cu at 1.90–1.96 Å, 1 Mg at 1.98 Å
O ×1; neighbours 3 Cu at 1.84 Å
F ×1; neighbours 2 Cu at 1.94–2.29 Å, 1 Mg at 1.94 Å
F ×1; neighbours 2 Cu at 1.87–1.96 Å
F ×1; neighbours 2 Cu at 1.89–1.95 Å
F ×1; neighbours 3 Cu at 1.98–2.04 Å
F ×1; neighbours 2 Cu at 1.96–2.11 Å, 1 Mg at 1.96 Å
F ×1; neighbours 2 Cu at 1.90–2.03 Å, 1 Mg at 2.12 Å
F ×1; neighbours 3 Cu at 1.94–2.16 Å
F ×1; neighbours 3 Cu at 1.88–2.21 Å
F ×1; neighbours 1 Mg at 1.97 Å, 3 Cu at 1.99–2.25 Å
F ×1; neighbours 1 Cu at 1.94 Å, 1 Mg at 1.97 Å
Volume 217.7 Å³ per formula unit, formation energy -34.60 eV per formula unit

MgCu6OF11
Space group P1 (No. 1), 19 atoms in the conventional cell
Cell: a = 5.045 Å, b = 5.652 Å, c = 7.955 Å, α = 90.79 °, β = 91.99 °, γ = 96.81 °
Mg ×1; neighbours 4 F at 1.87–2.10 Å, 1 O at 2.00 Å
Cu ×1; neighbours 5 F at 1.90–2.16 Å
Cu ×1; neighbours 1 O at 1.87 Å, 3 F at 1.88–2.05 Å
Cu ×1; neighbours 1 O at 1.85 Å, 2 F at 1.87–2.20 Å, 1 Cu at 2.34 Å
Cu ×1; neighbours 1 O at 1.85 Å, 3 F at 1.88–2.26 Å, 1 Cu at 2.34 Å
Cu ×1; neighbours 5 F at 1.88–2.35 Å
Cu ×1; neighbours 6 F at 1.91–2.30 Å
O ×1; neighbours 3 Cu at 1.85–1.87 Å, 1 Mg at 2.00 Å
F ×1; neighbours 3 Cu at 1.98–2.20 Å, 1 Mg at 2.10 Å
F ×1; neighbours 1 Mg at 1.87 Å, 2 Cu at 2.16–2.26 Å
F ×1; neighbours 1 Cu at 1.93 Å, 1 Mg at 1.97 Å
F ×1; neighbours 1 Mg at 1.87 Å, 1 Cu at 1.88 Å
F ×1; neighbours 3 Cu at 1.87–2.30 Å
F ×1; neighbours 2 Cu at 1.91 Å
F ×1; neighbours 3 Cu at 1.88–2.35 Å
F ×1; neighbours 2 Cu at 1.88–1.92 Å
F ×1; neighbours 2 Cu at 1.92–1.94 Å
F ×1; neighbours 2 Cu at 1.91 Å
F ×1; neighbours 3 Cu at 1.90–2.27 Å
Volume 225.0 Å³ per formula unit, formation energy -36.45 eV per formula unit

MgCu6OF11
Space group P1 (No. 1), 19 atoms in the conventional cell
Cell: a = 4.961 Å, b = 5.346 Å, c = 8.552 Å, α = 95.77 °, β = 91.31 °, γ = 98.78 °
Mg ×1; neighbours 5 F at 1.89–2.02 Å
Cu ×1; neighbours 5 F at 1.88–2.23 Å
Cu ×1; neighbours 1 O at 1.86 Å, 4 F at 1.88–2.31 Å
Cu ×1; neighbours 1 O at 1.84 Å, 3 F at 1.91–2.01 Å
Cu ×1; neighbours 1 O at 1.82 Å, 4 F at 1.95–2.28 Å
Cu ×1; neighbours 4 F at 1.86–1.96 Å
Cu ×1; neighbours 4 F at 1.97–2.34 Å
O ×1; neighbours 3 Cu at 1.82–1.86 Å
F ×1; neighbours 3 Cu at 1.93–2.28 Å
F ×1; neighbours 3 Cu at 1.99–2.08 Å
F ×1; neighbours 2 Cu at 1.88 Å
F ×1; neighbours 2 Cu at 1.91–1.95 Å
F ×1; neighbours 3 Cu at 1.97–2.04 Å
F ×1; neighbours 1 Cu at 1.90 Å, 1 Mg at 2.00 Å
F ×1; neighbours 2 Cu at 1.96–2.14 Å, 1 Mg at 2.02 Å
F ×1; neighbours 2 Cu at 1.90–2.34 Å, 1 Mg at 1.94 Å
F ×1; neighbours 2 Cu at 1.92–2.31 Å, 1 Mg at 1.92 Å
F ×1; neighbours 3 Cu at 1.86–2.23 Å
F ×1; neighbours 1 Mg at 1.89 Å, 1 Cu at 1.89 Å
Volume 222.8 Å³ per formula unit, formation energy -35.90 eV per formula unit